Mixtures of solids and their lowest-energy products at 0 K (calculated, machine-learned potential)

SiSe2 + Yb2Se3: no products of lower energy found

RuCl3 + MgCl2: no products of lower energy found